## Crystal structures of CsSnBr3 (calculated, ±0.8 kcal/mol)

A) Pm-3m, 189.7 Å³ per formula unit, relative energy 1.3 kcal/mol
   Cs: 12 Br at 4.06 Å
   Sn: 6 Br at 2.87 Å
   Br: 2 Sn at 2.87 Å, 4 Cs at 4.06 Å
B) P2_1, 189.3 Å³ per formula unit, relative energy 0.0 kcal/mol
   Cs: 9 Br at 3.59–4.27 Å
   Sn: 6 Br at 2.77–3.14 Å
   Br: 2 Sn at 2.77–3.14 Å, 3 Cs at 3.59–4.27 Å